# Crystal structures (computed, machine-learned potential, ±0.03 eV per atom)

### MgMn3VO8
Space group C2/m (No. 12), 26 atoms in the conventional cell
Cell: a = 10.163 Å, b = 5.831 Å, c = 5.990 Å, β = 125.24 °
Mg ×2 at 0.0000 0.0000 0.5000; neighbours 6 O at 2.07–2.09 Å
Mn ×2 at 0.0000 0.5000 0.0000; neighbours 6 O at 2.11 Å
Mn ×4 at 0.2500 0.7500 0.0000; neighbours 6 O at 1.91–1.93 Å
V ×2 at 0.5000 0.5000 0.0000; neighbours 6 O at 1.92–1.98 Å
O ×4 at 0.2471 0.0000 0.7907; neighbours 3 Mn at 1.91–2.11 Å, 1 Mg at 2.07 Å
O ×4 at 0.2626 0.5000 0.8008; neighbours 2 Mn at 1.93 Å, 1 V at 1.98 Å
O ×8 at 0.0206 0.2265 0.7896; neighbours 2 Mn at 1.91–2.12 Å, 1 V at 1.92 Å, 1 Mg at 2.09 Å
Volume 145.0 Å³ per formula unit, formation energy -28.21 eV per formula unit

### CuAlO2
Space group R-3m (No. 166), 12 atoms in the conventional cell
Cell: a = 2.843 Å, c = 16.891 Å
Al ×3 at 0.6667 0.3333 0.8333; neighbours 6 O at 1.90 Å
Cu ×3 at 0.0000 0.0000 0.0000; neighbours 2 O at 1.85 Å
O ×6 at 0.0000 0.0000 0.8902; neighbours 1 Cu at 1.85 Å, 3 Al at 1.90 Å
Volume 39.4 Å³ per formula unit, formation energy -9.78 eV per formula unit
Same arrangement of atoms: CrAuO2

### Sr5B3O9F
Space group Pnma (No. 62), 72 atoms in the conventional cell
Cell: a = 7.199 Å, b = 14.005 Å, c = 9.773 Å
Sr ×4 at 0.2882 0.2500 0.9810; neighbours 1 F at 2.39 Å, 7 O at 2.42–2.72 Å
Sr ×8 at 0.2531 0.8797 0.1260; neighbours 1 F at 2.41 Å, 6 O at 2.49–2.80 Å
Sr ×8 at 0.4713 0.6125 0.7466; neighbours 9 O at 2.45–3.04 Å
B ×8 at 0.1998 0.5384 0.4387; neighbours 3 O at 1.38 Å
B ×4 at 0.2184 0.7500 0.8892; neighbours 3 O at 1.37 Å
O ×4 at 0.2155 0.7500 0.7477; neighbours 1 B at 1.38 Å, 5 Sr at 2.61–2.66 Å
O ×8 at 0.2228 0.9309 0.5723; neighbours 1 B at 1.39 Å, 4 Sr at 2.54–2.71 Å
O ×8 at 0.5934 0.5903 0.1522; neighbours 1 B at 1.38 Å, 4 Sr at 2.49–3.04 Å
O ×4 at 0.5564 0.7500 0.5370; neighbours 1 B at 1.37 Å, 5 Sr at 2.54–2.88 Å
O ×8 at 0.7806 0.0458 0.1037; neighbours 1 B at 1.38 Å, 3 Sr at 2.45–2.51 Å
O ×4 at 0.8865 0.7500 0.5449; neighbours 1 B at 1.37 Å, 5 Sr at 2.42–2.87 Å
F ×4 at 0.3659 0.7500 0.2647; neighbours 3 Sr at 2.39–2.41 Å
Volume 246.3 Å³ per formula unit, formation energy -59.27 eV per formula unit

### MoW2Te2S4
Space group P3m1 (No. 156), 9 atoms in the conventional cell
Cell: a = 3.263 Å, c = 28.160 Å
Te ×1 at 0.0000 0.0000 0.5085; neighbours 3 W at 2.68 Å, 6 Te at 3.26 Å
Te ×1 at 0.0000 0.0000 0.6440; neighbours 3 W at 2.68 Å, 6 Te at 3.26 Å
Mo ×1 at 0.6667 0.3333 0.1248; neighbours 6 S at 2.42 Å
W ×1 at 0.6667 0.3333 0.5763; neighbours 6 Te at 2.68 Å, 6 W at 3.26 Å
W ×1 at 0.0000 0.0000 0.3399; neighbours 6 S at 2.43 Å
S ×1 at 0.6667 0.3333 0.3943; neighbours 3 W at 2.43 Å
S ×1 at 0.0000 0.0000 0.0706; neighbours 3 Mo at 2.42 Å
S ×1 at 0.0000 0.0000 0.1791; neighbours 3 Mo at 2.43 Å
S ×1 at 0.6667 0.3333 0.2855; neighbours 3 W at 2.43 Å
Volume 259.6 Å³ per formula unit, formation energy -5.03 eV per formula unit

# Crystal structures (±5 kJ/mol per atom)

### AgCaTiP3O12
Space group R3c (No. 161), 108 atoms in the conventional cell
Cell: a = 8.637 Å, c = 21.661 Å
Ca ×6 at 0.3333 0.6667 0.6706
Ti ×6 at 0.0000 0.0000 0.8524
Ag ×6 at 0.6667 0.3333 0.9821
P ×18 at 0.0421 0.3681 0.9166
O ×18 at 0.2016 0.2215 0.6895
O ×18 at 0.0401 0.1887 0.9175
O ×18 at 0.8510 0.3343 0.9179
O ×18 at 0.9864 0.8079 0.8067
Volume 233.2 Å³ per formula unit, formation energy -4118 kJ/mol

---

### Na9Zr8Si4P8O48
Space group P1 (No. 1), 77 atoms in the conventional cell
Cell: a = 8.536 Å, b = 8.900 Å, c = 15.717 Å, α = 98.62 °, β = 90.70 °, γ = 117.53 °
Na: neighbours 5 to 7 O at 2.20–2.97 Å
Zr: neighbours 6 to 8 O at 1.85–3.00 Å
Si: neighbours 4 O at 1.58–1.71 Å
P: neighbours 3 to 4 O at 1.49–1.92 Å
O: neighbours 0 to 2 P at 1.49–1.92 Å, 0 to 2 Zr at 1.85–3.00 Å, 0 to 3 Na at 2.20–2.97 Å, 0 to 1 Si at 1.58–1.71 Å, 0 to 1 O at 1.46–1.51 Å
Volume 1042.2 Å³ per formula unit, formation energy -19073 kJ/mol

---

### HfNbC2
Space group R-3m (No. 166), 12 atoms in the conventional cell
Cell: a = 3.207 Å, c = 15.766 Å
Hf ×3 at 0.3333 0.6667 0.6667
Nb ×3 at 0.6667 0.3333 0.8333
C ×6 at 0.3333 0.6667 0.9141
Volume 46.8 Å³ per formula unit, formation energy -352 kJ/mol

---

### Tm2OsAl
Space group Fm-3m (No. 225), 16 atoms in the conventional cell
Cell: a = 6.841 Å
Tm ×8 at 0.7500 0.2500 0.7500
Al ×4 at 0.0000 0.0000 0.0000
Os ×4 at 0.5000 0.5000 0.5000
Volume 80.0 Å³ per formula unit, formation energy -127 kJ/mol